## Crystal structures (computed, machine-learned potential, ±0.05 eV per atom)

### Na2Sm2Ti3O10
Space group I4/mmm (No. 139), 34 atoms in the conventional cell
Cell: a = 3.797 Å, c = 28.161 Å
Na ×4 at 0.5000 0.5000 0.2115; neighbours 9 O at 2.27–2.96 Å
Sm ×4 at 0.5000 0.5000 0.0750; neighbours 12 O at 2.46–2.84 Å
Ti ×4 at 0.5000 0.5000 0.3539; neighbours 6 O at 1.74–2.22 Å
Ti ×2 at 0.0000 0.0000 0.0000; neighbours 6 O at 1.90 Å
O ×8 at 0.5000 0.0000 0.3692; neighbours 2 Ti at 1.95 Å, 2 Sm at 2.46 Å, 2 Na at 2.96 Å
O ×4 at 0.5000 0.5000 0.2921; neighbours 1 Ti at 1.74 Å, 5 Na at 2.27–2.69 Å
O ×4 at 0.5000 0.0000 0.5000; neighbours 2 Ti at 1.90 Å, 4 Sm at 2.84 Å
O ×4 at 0.0000 0.0000 0.0675; neighbours 2 Ti at 1.90–2.22 Å, 4 Sm at 2.69 Å
Volume 203.0 Å³ per formula unit, formation energy -55.24 eV per formula unit

### TiMnNi4Sn2
Space group R-3m (No. 166), 24 atoms in the conventional cell
Cell: a = 4.285 Å, c = 20.939 Å
Ti ×3 at 0.0000 0.0000 0.5000; neighbours 8 Ni at 2.58–2.61 Å, 6 Sn at 3.04 Å
Mn ×3 at 0.3333 0.6667 0.6667; neighbours 8 Ni at 2.64 Å, 6 Sn at 3.02 Å
Ni ×6 at 0.0000 0.0000 0.6233; neighbours 1 Ti at 2.58 Å, 4 Sn at 2.61–2.63 Å, 3 Mn at 2.64 Å, 6 Ni at 3.02–3.07 Å
Ni ×6 at 0.6667 0.3333 0.4598; neighbours 4 Sn at 2.61–2.64 Å, 3 Ti at 2.61 Å, 1 Mn at 2.65 Å, 6 Ni at 2.99–3.02 Å
Sn ×6 at 0.6667 0.3333 0.5842; neighbours 8 Ni at 2.61–2.64 Å, 3 Mn at 3.02 Å, 3 Ti at 3.04 Å
Volume 111.0 Å³ per formula unit, formation energy -3.24 eV per formula unit

### EuInO3
Space group P6_3cm (No. 185), 30 atoms in the conventional cell
Cell: a = 6.350 Å, c = 12.273 Å
Eu ×4 at 0.3333 0.6667 0.4626; neighbours 7 O at 2.34–2.61 Å
Eu ×2 at 0.0000 0.0000 0.4966; neighbours 7 O at 2.31–2.49 Å
In ×6 at 0.6665 0.0000 0.2268; neighbours 5 O at 2.08–2.14 Å
O ×6 at 0.6914 0.0000 0.3966; neighbours 1 In at 2.09 Å, 3 Eu at 2.31–2.34 Å
O ×6 at 0.6414 0.0000 0.0582; neighbours 1 In at 2.08 Å, 3 Eu at 2.35–2.40 Å
O ×2 at 0.0000 0.0000 0.1995; neighbours 3 In at 2.14 Å, 1 Eu at 2.49 Å
O ×4 at 0.3333 0.6667 0.2499; neighbours 3 In at 2.13 Å, 1 Eu at 2.61 Å
Volume 71.4 Å³ per formula unit, formation energy -13.48 eV per formula unit